Crystal structures (calculated, ±0.05 eV/atom)

TiVFe
Space group Amm2 (No. 38), 24 atoms in the conventional cell
Cell: a = 7.606 Å, b = 5.025 Å, c = 8.776 Å
Ti ×2 at 0.5000 0.5000 0.6654; neighbours 2 Fe at 2.38 Å, 4 Ti at 2.49–2.57 Å, 6 V at 2.85–2.92 Å
Ti ×4 at 0.5000 0.2501 0.9101; neighbours 2 Fe at 2.46 Å, 4 Ti at 2.49–2.57 Å, 6 V at 2.83–2.95 Å
Ti ×2 at 0.0000 0.0000 0.8359; neighbours 6 Fe at 2.40–2.59 Å, 6 V at 2.79–2.86 Å
V ×4 at 0.3036 0.0000 0.6574; neighbours 5 Fe at 2.68–3.11 Å, 7 Ti at 2.79–2.95 Å, 4 V at 2.99–3.10 Å
V ×4 at 0.1791 0.5000 0.8330; neighbours 4 V at 2.72–3.10 Å, 5 Ti at 2.83–2.86 Å, 7 Fe at 2.83–2.99 Å
Fe ×4 at 0.0000 0.2426 0.5911; neighbours 4 Fe at 2.38–2.59 Å, 2 Ti at 2.47–2.59 Å, 6 V at 2.68–2.91 Å
Fe ×4 at 0.2452 0.5000 0.5078; neighbours 4 Ti at 2.38–2.46 Å, 2 Fe at 2.38 Å, 6 V at 2.87–3.11 Å
Volume 41.9 Å³ per formula unit, formation energy 0.128 eV/atom

YTa3O9
Space group P2_1 (No. 4), 26 atoms in the conventional cell
Cell: a = 5.230 Å, b = 7.440 Å, c = 8.176 Å, β = 92.49 °
Y ×2 at 0.0341 0.2518 0.9353; neighbours 8 O at 2.31–2.48 Å
Ta ×2 at 0.9936 0.9836 0.5021; neighbours 6 O at 1.84–2.06 Å
Ta ×2 at 0.4724 0.4954 0.1973; neighbours 6 O at 1.84–2.18 Å
Ta ×2 at 0.4709 0.0106 0.1986; neighbours 6 O at 1.83–2.19 Å
O ×2 at 0.1058 0.2478 0.4776; neighbours 2 Ta at 1.84–2.06 Å
O ×2 at 0.1463 0.9349 0.2843; neighbours 2 Ta at 1.95–2.02 Å, 1 Y at 2.41 Å
O ×2 at 0.1454 0.5652 0.2839; neighbours 2 Ta at 1.95–2.02 Å, 1 Y at 2.42 Å
O ×2 at 0.2579 0.9593 0.9675; neighbours 2 Ta at 2.01–2.19 Å, 2 Y at 2.34–2.48 Å
O ×2 at 0.2588 0.5444 0.9669; neighbours 2 Ta at 2.01–2.18 Å, 2 Y at 2.34–2.48 Å
O ×2 at 0.3341 0.2520 0.1546; neighbours 2 Ta at 1.96 Å, 1 Y at 2.33 Å
O ×2 at 0.3277 0.9434 0.6188; neighbours 2 Ta at 1.84–1.98 Å
O ×2 at 0.3255 0.5596 0.6186; neighbours 2 Ta at 1.83–1.98 Å
O ×2 at 0.4226 0.2520 0.8119; neighbours 2 Ta at 1.99–2.01 Å, 1 Y at 2.31 Å
Volume 158.9 Å³ per formula unit, formation energy -3.317 eV/atom

KTbEuSbO6
Space group F-43m (No. 216), 40 atoms in the conventional cell
Cell: a = 8.190 Å
K ×4 at 0.2500 0.7500 0.2500; neighbours 12 O at 2.90 Å
Tb ×4 at 0.0000 0.0000 0.5000; neighbours 6 O at 2.13 Å
Eu ×4 at 0.7500 0.2500 0.7500; neighbours 12 O at 2.90 Å
Sb ×4 at 0.5000 0.0000 0.5000; neighbours 6 O at 1.97 Å
O ×24 at 0.7402 0.0000 0.5000; neighbours 1 Sb at 1.97 Å, 1 Tb at 2.13 Å, 2 Eu at 2.90 Å, 2 K at 2.90 Å
Volume 137.3 Å³ per formula unit, formation energy -2.642 eV/atom
Same arrangement of atoms: SrCrSnSbO6, BaSrNdMnO6, BaSmFeSnO6, SrCaSmFeO6

MgLa2Ni2
Space group P4/mbm (No. 127), 10 atoms in the conventional cell
Cell: a = 7.650 Å, c = 3.907 Å
La ×4 at 0.1745 0.6745 0.5000; neighbours 6 Ni at 2.97–3.01 Å, 4 Mg at 3.43 Å, 7 La at 3.78–4.00 Å
Mg ×2 at 0.0000 0.0000 0.0000; neighbours 4 Ni at 3.05 Å, 8 La at 3.43 Å
Ni ×4 at 0.3809 0.8809 0.0000; neighbours 1 Ni at 2.58 Å, 6 La at 2.97–3.01 Å, 2 Mg at 3.05 Å
Volume 114.3 Å³ per formula unit, formation energy -0.267 eV/atom
Same arrangement of atoms: Ce2Pd2Pb, Sm2Au2Cd, MgTb2Pd2, Er2Cu2In

LiEuSb
Space group Pnma (No. 62), 12 atoms in the conventional cell
Cell: a = 7.886 Å, b = 4.753 Å, c = 8.313 Å
Li ×4 at 0.6610 0.7500 0.4231; neighbours 4 Sb at 2.81–3.04 Å, 6 Eu at 3.24–3.72 Å
Eu ×4 at 0.5038 0.7500 0.7915; neighbours 6 Li at 3.24–3.72 Å, 6 Sb at 3.30–3.67 Å, 6 Eu at 4.00–4.75 Å
Sb ×4 at 0.7762 0.7500 0.0931; neighbours 4 Li at 2.81–3.04 Å, 6 Eu at 3.30–3.67 Å
Volume 77.9 Å³ per formula unit, formation energy -1.118 eV/atom

CaNi2As2
Space group I4/mmm (No. 139), 10 atoms in the conventional cell
Cell: a = 4.047 Å, c = 9.933 Å
Ca ×2 at 0.5000 0.5000 0.5000; neighbours 8 As at 3.13 Å, 8 Ni at 3.20 Å, 4 Ca at 4.05 Å
Ni ×4 at 0.0000 0.5000 0.2500; neighbours 4 As at 2.36 Å, 4 Ni at 2.86 Å, 4 Ca at 3.20 Å
As ×4 at 0.0000 0.0000 0.3715; neighbours 4 Ni at 2.36 Å, 1 As at 2.55 Å, 4 Ca at 3.13 Å
Volume 81.3 Å³ per formula unit, formation energy -0.739 eV/atom
Same arrangement of atoms: SrIr2Ge2, LaZn2Al2, NpRh2Ge2, LaMn2Ge2

MgPd2Au
Space group I4/mmm (No. 139), 8 atoms in the conventional cell
Cell: a = 4.083 Å, c = 7.409 Å
Mg ×2 at 0.5000 0.5000 0.5000; neighbours 8 Pd at 2.76 Å, 4 Au at 2.89 Å
Pd ×4 at 0.5000 0.0000 0.7500; neighbours 4 Mg at 2.76 Å, 4 Au at 2.76 Å, 4 Pd at 2.89 Å
Au ×2 at 0.5000 0.5000 0.0000; neighbours 8 Pd at 2.76 Å, 4 Mg at 2.89 Å
Volume 61.8 Å³ per formula unit, formation energy -0.525 eV/atom
Same arrangement of atoms: NaYPb2, Pd2PtCd, MnPd2Au, Ni2CuAl

Ag2In2GeSe6
Space group Cc (No. 9), 44 atoms in the conventional cell
Cell: a = 12.706 Å, b = 7.476 Å, c = 12.632 Å, β = 109.64 °
In ×4 at 0.5890 0.9072 0.9356; neighbours 4 Se at 2.59–2.62 Å
In ×4 at 0.7709 0.9365 0.7381; neighbours 4 Se at 2.59–2.61 Å
Ag ×4 at 0.1093 0.9093 0.7435; neighbours 4 Se at 2.65–2.77 Å
Ag ×4 at 0.4065 0.7921 0.5815; neighbours 4 Se at 2.67–2.80 Å
Ge ×4 at 0.3366 0.7357 0.9950; neighbours 4 Se at 2.32–2.34 Å
Se ×4 at 0.6436 0.2463 0.9492; neighbours 1 Ge at 2.32 Å, 1 In at 2.62 Å, 1 Ag at 2.77 Å
Se ×4 at 0.5987 0.7624 0.7526; neighbours 2 In at 2.59 Å, 2 Ag at 2.65–2.67 Å
Se ×4 at 0.9157 0.9898 0.9385; neighbours 1 Ge at 2.32 Å, 1 In at 2.61 Å, 1 Ag at 2.80 Å
Se ×4 at 0.4127 0.2324 0.6889; neighbours 1 Ge at 2.32 Å, 1 In at 2.59 Å, 1 Ag at 2.70 Å
Se ×4 at 0.7166 0.7681 0.1238; neighbours 2 In at 2.60 Å, 2 Ag at 2.68–2.70 Å
Se ×4 at 0.3824 0.9859 0.9084; neighbours 1 Ge at 2.34 Å, 1 In at 2.60 Å, 1 Ag at 2.68 Å
Volume 282.5 Å³ per formula unit, formation energy -0.471 eV/atom